# Median bond lengths in relaxed crystals (computed, from a machine-learned potential)

bond      neighbours  average length, median (Å)  average length, middle 80% (Å)  crystals  example
Au(II)–O  2           2.02                        2.01–2.09                       5         CdAuO2
Au(II)–O  4           2.01                        1.99–2.08                       6         MgAuO2

| bond | neighbours | average length, median (Å) | average length, middle 80% (Å) | crystals | example |
| --- | --- | --- | --- | --- | --- |
| B(I)–O | 1 | 1.33 | 1.32–1.34 | 6 | Mg14YBO16 |
| B(I)–O | 2 | 1.42 | 1.39–1.46 | 14 | CsMg14BO15 |
| B(I)–O | 3 | 1.44 | 1.40–1.50 | 23 | LiMg14BO15 |
| B(I)–O | 4 | 1.52 | 1.50–1.54 | 9 | NaMg14BO15 |

bond      neighbours  average length, median (Å)  average length, middle 80% (Å)  crystals  example
Be(II)–N  3           1.64                        1.63–1.66                       5         SrBe2N2